Crystal structures (calculated, machine-learned potential, ±5 kJ/mol per atom)

### LaCeMn2O6
Space group P1 (No. 1), 10 atoms in the conventional cell
Cell: a = 5.460 Å, b = 5.467 Å, c = 5.504 Å, α = 60.74 °, β = 62.35 °, γ = 60.34 °
La ×1 at 0.5073 0.5047 0.4883; neighbours 12 O at 2.37–3.21 Å
Ce ×1 at 0.9903 0.9931 0.0141; neighbours 12 O at 2.34–3.24 Å
Mn ×1 at 0.7503 0.7495 0.7505; neighbours 6 O at 1.91–2.12 Å
Mn ×1 at 0.2500 0.2503 0.2490; neighbours 6 O at 1.90–2.15 Å
O ×1 at 0.5266 0.0677 0.9060; neighbours 2 Mn at 1.91–2.13 Å, 2 La at 2.37–3.18 Å, 2 Ce at 2.66–2.90 Å
O ×1 at 0.9442 0.5321 0.0561; neighbours 2 Mn at 1.95 Å, 2 La at 2.47–3.21 Å, 2 Ce at 2.54–2.95 Å
O ×1 at 0.0698 0.9549 0.4441; neighbours 2 Mn at 1.90–2.12 Å, 2 La at 2.44–3.07 Å, 2 Ce at 2.49–3.06 Å
O ×1 at 0.5590 0.9717 0.4409; neighbours 2 Mn at 1.95 Å, 2 Ce at 2.44–3.24 Å, 2 La at 2.58–2.92 Å
O ×1 at 0.4253 0.5507 0.0501; neighbours 2 Mn at 1.91–2.12 Å, 2 Ce at 2.41–3.09 Å, 2 La at 2.53–3.03 Å
O ×1 at 0.9772 0.4255 0.6007; neighbours 2 Mn at 1.91–2.15 Å, 2 Ce at 2.34–3.20 Å, 2 La at 2.70–2.87 Å
Volume 119.1 Å³ per formula unit, formation energy -2890 kJ/mol

---

### RbK2LuCl6
Space group Fm-3m (No. 225), 40 atoms in the conventional cell
Cell: a = 11.137 Å
K ×8 at 0.2500 0.7500 0.7500; neighbours 12 Cl at 3.94 Å
Rb ×4 at 0.0000 0.5000 0.5000; neighbours 6 Cl at 3.01 Å
Lu ×4 at 0.5000 0.5000 0.5000; neighbours 6 Cl at 2.56 Å
Cl ×24 at 0.7295 0.0000 0.0000; neighbours 1 Lu at 2.56 Å, 1 Rb at 3.01 Å, 4 K at 3.94 Å
Volume 345.3 Å³ per formula unit, formation energy -2249 kJ/mol

---

### LiEr2Ru
Space group Fm-3m (No. 225), 16 atoms in the conventional cell
Cell: a = 6.833 Å
Li ×4 at 0.5000 0.5000 0.5000; neighbours 8 Er at 2.96 Å, 6 Ru at 3.42 Å
Er ×8 at 0.2500 0.2500 0.2500; neighbours 4 Ru at 2.96 Å, 4 Li at 2.96 Å, 6 Er at 3.42 Å
Ru ×4 at 0.0000 0.0000 0.0000; neighbours 8 Er at 2.96 Å, 6 Li at 3.42 Å
Volume 79.8 Å³ per formula unit, formation energy -101 kJ/mol

---

### NdCu6
Space group P2_1/c (No. 14), 28 atoms in the conventional cell
Cell: a = 5.033 Å, b = 10.100 Å, c = 8.044 Å, β = 91.16 °
Nd ×4 at 0.7425 0.0644 0.7401; neighbours 19 Cu at 2.86–3.39 Å, 2 Nd at 4.71–4.87 Å
Cu ×4 at 0.4970 0.6927 0.4336; neighbours 9 Cu at 2.44–2.71 Å, 3 Nd at 3.06–3.28 Å
Cu ×4 at 0.9932 0.1897 0.0631; neighbours 9 Cu at 2.43–2.70 Å, 3 Nd at 3.13–3.28 Å
Cu ×4 at 0.7530 0.1431 0.3541; neighbours 10 Cu at 2.51–3.17 Å, 4 Nd at 3.09–3.39 Å
Cu ×4 at 0.7511 0.7549 0.6829; neighbours 9 Cu at 2.44–2.75 Å, 3 Nd at 3.16–3.24 Å
Cu ×4 at 0.7685 0.5958 0.9387; neighbours 9 Cu at 2.48–3.17 Å, 3 Nd at 2.89–2.94 Å
Cu ×4 at 0.7502 0.5159 0.5985; neighbours 9 Cu at 2.43–3.02 Å, 3 Nd at 2.86–2.99 Å
Volume 102.2 Å³ per formula unit, formation energy -91 kJ/mol

---

### CrHfO4
Space group P2_1/c (No. 14), 24 atoms in the conventional cell
Cell: a = 4.830 Å, b = 4.681 Å, c = 11.521 Å, β = 91.13 °
Hf ×4 at 0.2313 0.0016 0.3357; neighbours 6 O at 2.01–2.20 Å
Cr ×4 at 0.7382 0.0082 0.9285; neighbours 6 O at 1.79–2.00 Å
O ×4 at 0.4107 0.7814 0.1861; neighbours 1 Cr at 1.79 Å, 2 Hf at 2.19 Å
O ×4 at 0.9094 0.7766 0.8106; neighbours 1 Cr at 1.94 Å, 2 Hf at 2.04–2.08 Å
O ×4 at 0.4412 0.7328 0.4491; neighbours 2 Cr at 1.84–1.97 Å, 1 Hf at 2.07 Å
O ×4 at 0.9330 0.7222 0.5510; neighbours 2 Cr at 1.89–2.00 Å, 1 Hf at 2.01 Å
Volume 65.1 Å³ per formula unit, formation energy -1672 kJ/mol

---

### HgH4TeO6
Space group Pna2_1 (No. 33), 48 atoms in the conventional cell
Cell: a = 10.500 Å, b = 6.064 Å, c = 8.023 Å
Hg ×4 at 0.0129 0.3670 0.1148; neighbours 4 O at 2.01–2.74 Å
Te ×4 at 0.1398 0.8620 0.1050; neighbours 6 O at 1.90–1.93 Å
H ×4 at 0.9112 1.0000 0.8871; neighbours 1 O at 1.00 Å
H ×4 at 0.2409 0.5783 0.4006; neighbours 1 O at 0.99 Å
H ×4 at 0.7100 0.8592 0.8675; neighbours 1 O at 0.99 Å
H ×4 at 0.8530 0.7841 0.1833; neighbours 1 O at 0.99 Å
O ×4 at 0.3748 0.1974 0.4011; neighbours 1 H at 0.99 Å, 1 Te at 1.92 Å, 1 Hg at 2.74 Å
O ×4 at 0.4849 0.5590 0.5212; neighbours 1 Te at 1.90 Å, 1 Hg at 2.01 Å
O ×4 at 0.6535 0.4576 0.3013; neighbours 1 H at 1.00 Å, 1 Te at 1.92 Å
O ×4 at 0.2652 0.6597 0.1925; neighbours 1 H at 0.99 Å, 1 Te at 1.93 Å
O ×4 at 0.2773 0.0364 0.0171; neighbours 1 H at 0.99 Å, 1 Te at 1.92 Å, 1 Hg at 2.66 Å
O ×4 at 0.4863 0.1800 0.7040; neighbours 1 Te at 1.90 Å, 1 Hg at 2.03 Å
Volume 127.7 Å³ per formula unit, formation energy -1167 kJ/mol

---

K2MoS2O2
Space group P2_1/c (No. 14), 28 atoms in the conventional cell
Cell: a = 6.464 Å, b = 8.159 Å, c = 13.359 Å, β = 114.22 °
K ×4 at 0.8286 0.1825 0.0493
K ×4 at 0.6676 0.9823 0.3012
Mo ×4 at 0.7690 0.7072 0.0833
S ×4 at 0.6442 0.6584 0.4241
S ×4 at 0.0716 0.8376 0.2004
O ×4 at 0.8456 0.5109 0.0613
O ×4 at 0.5561 0.7078 0.1317
Volume 160.6 Å³ per formula unit, formation energy -1093 kJ/mol

Zn4Ni5Te3O18
Space group C2/c (No. 15), 120 atoms in the conventional cell
Cell: a = 14.575 Å, b = 8.733 Å, c = 10.203 Å, β = 94.78 °
Zn ×8 at 0.1999 0.1434 0.4247
Zn ×8 at 0.5190 0.8442 0.5460
Ni ×8 at 0.6498 0.6552 0.7670
Ni ×8 at 0.3342 0.8093 0.4507
Ni ×4 at 0.5000 0.3210 0.7500
Te ×8 at 0.6620 0.0029 0.7987
Te ×4 at 0.0000 0.0000 0.5000
O ×8 at 0.7472 0.1497 0.8864
O ×8 at 0.5781 0.6600 0.9370
O ×8 at 0.5953 0.8390 0.2067
O ×8 at 0.9283 0.0051 0.3360
O ×8 at 0.5886 0.0084 0.4471
O ×8 at 0.5694 0.3319 0.9342
O ×8 at 0.2545 0.9780 0.3408
O ×8 at 0.5939 0.8478 0.7063
O ×8 at 0.7284 0.8314 0.8794
Volume 323.6 Å³ per formula unit, formation energy -4118 kJ/mol

Ti3NbO8
Space group C2/m (No. 12), 48 atoms in the conventional cell
Cell: a = 18.561 Å, b = 5.948 Å, c = 4.641 Å, β = 90.40 °
Ti ×4 at 0.3736 0.5000 0.4953
Ti ×4 at 0.2500 0.2500 0.0000
Ti ×4 at 0.5000 0.7424 0.0000
Nb ×4 at 0.6239 0.0000 0.4965
O ×4 at 0.4516 0.0000 0.8061
O ×4 at 0.4514 0.5000 0.8050
O ×4 at 0.7013 0.0000 0.8069
O ×4 at 0.7015 0.5000 0.8053
O ×8 at 0.3252 0.7494 0.6983
O ×8 at 0.5754 0.2500 0.6994
Volume 128.1 Å³ per formula unit, formation energy -3626 kJ/mol

Ba17U11O42
Space group P-1 (No. 2), 70 atoms in the conventional cell
Cell: a = 8.879 Å, b = 10.802 Å, c = 14.009 Å, α = 96.50 °, β = 90.91 °, γ = 113.41 °
Ba ×2 at 0.8837 0.7888 0.4287
Ba ×2 at 0.3950 0.7928 0.4321
Ba ×2 at 0.8367 0.6414 0.7070
Ba ×2 at 0.7468 0.4856 0.9950
Ba ×2 at 0.4542 0.9312 0.1442
Ba ×1 at 0.5000 0.5000 0.5000
Ba ×2 at 0.6427 0.7771 0.9306
Ba ×2 at 0.3189 0.6305 0.7117
Ba ×2 at 0.9713 0.9472 0.1472
U ×1 at 0.0000 0.5000 0.5000
U ×2 at 0.0675 0.6452 0.2138
U ×2 at 0.1390 0.7809 0.9269
U ×2 at 0.7792 0.0718 0.3578
U ×2 at 0.5739 0.6534 0.2151
U ×2 at 0.2828 0.0659 0.3593
O ×2 at 0.8238 0.6520 0.2462
O ×2 at 0.1173 0.7043 0.5956
O ×2 at 0.1897 0.8712 0.2605
O ×2 at 0.4757 0.9494 0.6132
O ×2 at 0.7911 0.5316 0.4682
O ×2 at 0.9120 0.7687 0.8809
O ×2 at 0.8975 0.4073 0.6384
O ×2 at 0.0423 0.6730 0.0567
O ×2 at 0.2391 0.8857 0.7951
O ×2 at 0.3672 0.7895 0.9672
O ×2 at 0.6575 0.8421 0.3228
O ×2 at 0.9273 0.4190 0.1646
O ×2 at 0.6285 0.7567 0.5432
O ×2 at 0.3227 0.6558 0.1867
O ×2 at 0.4793 0.5265 0.3190
O ×2 at 0.8072 0.0467 0.5157
O ×2 at 0.6176 0.8316 0.7578
O ×2 at 0.6625 0.7841 0.1152
O ×2 at 0.4874 0.5160 0.8902
O ×2 at 0.8120 0.0355 0.9852
O ×2 at 0.0341 0.0787 0.3367
Volume 1222.4 Å³ per formula unit, formation energy -23246 kJ/mol

Hf3Ti2Ga3
Space group P6_3/mcm (No. 193), 16 atoms in the conventional cell
Cell: a = 7.835 Å, c = 5.457 Å
Hf ×6 at 0.0000 0.7594 0.7500
Ti ×4 at 0.6667 0.3333 0.5000
Ga ×6 at 0.0000 0.4008 0.7500
Volume 145.0 Å³ per formula unit, formation energy -423 kJ/mol
Same arrangement of atoms: Hf3Nb2Ga3, V2Mn3Si3, Zr3Ti2Ga3, Sc2V3Si3

InTiPS2O12
Space group Cc (No. 9), 204 atoms in the conventional cell
Cell: a = 14.332 Å, b = 8.239 Å, c = 23.766 Å, β = 90.42 °
Ti ×4 at 0.4992 0.4965 0.3478
Ti ×4 at 0.1660 0.4922 0.0142
Ti ×4 at 0.3320 0.0221 0.6810
In ×4 at 0.0009 0.0127 0.6507
In ×4 at 0.1680 0.5016 0.3170
In ×4 at 0.3280 0.9965 0.9845
P ×4 at 0.3599 0.3611 0.7482
P ×4 at 0.1616 0.7884 0.4150
P ×4 at 0.1902 0.8389 0.0827
S ×4 at 0.4914 0.7969 0.7510
S ×4 at 0.1478 0.8731 0.7514
S ×4 at 0.0262 0.3463 0.4179
S ×4 at 0.3134 0.3665 0.4172
S ×4 at 0.3275 0.2807 0.0830
S ×4 at 0.4807 0.8604 0.0836
O ×4 at 0.0423 0.1999 0.7101
O ×4 at 0.3893 0.4715 0.7013
O ×4 at 0.0781 0.8552 0.7070
O ×4 at 0.4671 0.3031 0.3007
O ×4 at 0.1105 0.0370 0.3003
O ×4 at 0.4272 0.6263 0.2991
O ×4 at 0.2043 0.6876 0.3693
O ×4 at 0.0531 0.4591 0.3738
O ×4 at 0.2411 0.3403 0.3748
O ×4 at 0.1359 0.3215 0.9660
O ×4 at 0.2768 0.5450 0.9663
O ×4 at 0.0903 0.6441 0.9670
O ×4 at 0.3740 0.1831 0.0401
O ×4 at 0.2181 0.9581 0.0383
O ×4 at 0.4099 0.8414 0.0399
O ×4 at 0.3042 0.8161 0.6326
O ×4 at 0.4440 0.0493 0.6326
O ×4 at 0.2587 0.1434 0.6345
O ×4 at 0.3872 0.5821 0.5964
O ×4 at 0.0160 0.7974 0.6003
O ×4 at 0.0917 0.1355 0.6016
O ×4 at 0.0679 0.8618 0.3939
O ×4 at 0.0339 0.1784 0.3969
O ×4 at 0.3881 0.4690 0.3940
O ×4 at 0.0487 0.5647 0.2677
O ×4 at 0.1803 0.2861 0.2686
O ×4 at 0.2603 0.6090 0.2633
O ×4 at 0.2381 0.3424 0.0598
O ×4 at 0.2017 0.6638 0.0612
O ×4 at 0.0584 0.4601 0.0624
O ×4 at 0.2258 0.0763 0.9314
O ×4 at 0.3534 0.7886 0.9338
O ×4 at 0.4310 0.1210 0.9347
O ×4 at 0.4034 0.8556 0.7269
O ×4 at 0.3696 0.1810 0.7277
O ×4 at 0.2270 0.9688 0.7308
Volume 233.9 Å³ per formula unit, formation energy -3438 kJ/mol

Cr3N2
Space group Immm (No. 71), 10 atoms in the conventional cell
Cell: a = 2.832 Å, b = 3.995 Å, c = 8.357 Å
Cr ×4 at 0.5000 0.0000 0.8430
Cr ×2 at 0.0000 0.5000 0.0000
N ×4 at 0.0000 0.0000 0.6697
Volume 47.3 Å³ per formula unit, formation energy -200 kJ/mol

HgXe5Sb2F22
Space group P2_1/c (No. 14), 120 atoms in the conventional cell
Cell: a = 8.669 Å, b = 16.283 Å, c = 16.055 Å, β = 102.04 °
Hg ×4 at 0.2657 0.1215 0.7442
Sb ×4 at 0.4890 0.2361 0.9741
Sb ×4 at 0.0207 0.8945 0.6997
Xe ×4 at 0.4186 0.3569 0.7331
Xe ×4 at 0.2297 0.0225 0.9625
Xe ×4 at 0.9863 0.2568 0.5643
Xe ×4 at 0.2873 0.9968 0.5303
Xe ×4 at 0.7947 0.1304 0.7821
F ×4 at 0.3154 0.2473 0.6906
F ×4 at 0.0314 0.1141 0.8080
F ×4 at 0.3278 0.0929 0.6154
F ×4 at 0.1592 0.0163 0.0707
F ×4 at 0.9402 0.3508 0.4854
F ×4 at 0.1257 0.9952 0.6884
F ×4 at 0.6091 0.2564 0.0830
F ×4 at 0.5101 0.4640 0.7730
F ×4 at 0.3155 0.2075 0.0211
F ×4 at 0.2518 0.9067 0.4483
F ×4 at 0.3176 0.0309 0.8514
F ×4 at 0.9193 0.7949 0.7114
F ×4 at 0.0044 0.8780 0.5825
F ×4 at 0.0350 0.1603 0.6470
F ×4 at 0.5617 0.1451 0.7612
F ×4 at 0.3612 0.2096 0.8653
F ×4 at 0.8280 0.9512 0.6763
F ×4 at 0.0367 0.9162 0.8159
F ×4 at 0.4197 0.3449 0.9573
F ×4 at 0.5545 0.1258 0.9825
F ×4 at 0.2161 0.8410 0.7233
F ×4 at 0.6564 0.2614 0.9212
Volume 554.1 Å³ per formula unit, formation energy -4040 kJ/mol